NaXHg2, X = La, Ce, Pr, Pm, Eu and Gd, space group Fm-3m (No. 225) (computed, from a machine-learned potential, ±5 kJ/mol per atom)

| compound | a (Å) | volume per formula unit (Å³) | X–Hg distance (Å) | formation energy (kJ/mol) |
| --- | --- | --- | --- | --- |
| NaLaHg2 | 7.446 | 103.2 | 3.22 | -183 |
| NaCeHg2 | 7.389 | 100.9 | 3.20 | -173 |
| NaPrHg2 | 7.346 | 99.1 | 3.18 | -176 |
| NaPmHg2 | 7.290 | 96.9 | 3.16 | -171 |
| NaEuHg2 | 7.535 | 106.9 | 3.26 | -165 |
| NaGdHg2 | 7.237 | 94.7 | 3.13 | -163 |

---

NaETl2, E = Ce, Pm, Sm, Eu, Ho, Er and Tm, space group Fm-3m (No. 225) (±0.05 eV/atom)

| compound | a (Å) | E–Tl distance (Å) | formation energy from the elements (eV/atom) |
| --- | --- | --- | --- |
| NaCeTl2 | 7.581 | 3.28 | −0.360 |
| NaPmTl2 | 7.500 | 3.25 | −0.355 |
| NaSmTl2 | 7.500 | 3.25 | −0.351 |
| NaEuTl2 | 7.677 | 3.32 | −0.355 |
| NaHoTl2 | 7.406 | 3.21 | −0.319 |
| NaErTl2 | 7.393 | 3.20 | −0.310 |
| NaTmTl2 | 7.386 | 3.20 | −0.299 |